Crystal structures (calculated, machine-learned potential, ±0.03 eV per atom)

### Cs3IrBr6O
Space group P2_1/c (No. 14), 44 atoms in the conventional cell
Cell: a = 7.331 Å, b = 12.736 Å, c = 17.243 Å, β = 115.12 °
Cs ×4 at 0.7847 0.3793 0.0340
Cs ×4 at 0.8886 0.0658 0.1390
Cs ×4 at 0.5124 0.1604 0.7609
Ir ×4 at 0.1465 0.2241 0.3952
Br ×4 at 0.8569 0.0979 0.3423
Br ×4 at 0.3300 0.4020 0.8419
Br ×4 at 0.2887 0.1368 0.5374
Br ×4 at 0.9652 0.3462 0.4516
Br ×4 at 0.4403 0.1536 0.9513
Br ×4 at 0.0050 0.3163 0.2536
O ×4 at 0.4753 0.4007 0.7232
Volume 364.4 Å³ per formula unit, formation energy -11.84 eV per formula unit

### Cs2KPrBr6
Space group Fm-3m (No. 225), 40 atoms in the conventional cell
Cell: a = 11.801 Å
Cs ×8 at 0.7500 0.7500 0.7500
K ×4 at 0.5000 0.0000 0.0000
Pr ×4 at 0.5000 0.0000 0.5000
Br ×24 at 0.7412 0.0000 0.5000
Volume 410.9 Å³ per formula unit, formation energy -21.01 eV per formula unit

### Cs2KScBr6
Space group Fm-3m (No. 225), 40 atoms in the conventional cell
Cell: a = 11.346 Å
Cs ×8 at 0.7500 0.7500 0.7500
K ×4 at 0.5000 0.5000 0.5000
Sc ×4 at 0.0000 0.0000 0.0000
Br ×24 at 0.7311 0.0000 0.5000
Volume 365.1 Å³ per formula unit, formation energy -20.63 eV per formula unit

### Cs2KTlBr6
Space group Fm-3m (No. 225), 40 atoms in the conventional cell
Cell: a = 11.466 Å
Cs ×8 at 0.2500 0.2500 0.7500
K ×4 at 0.0000 0.5000 0.0000
Tl ×4 at 0.5000 0.0000 0.5000
Br ×24 at 0.7349 0.5000 0.0000
Volume 376.8 Å³ per formula unit, formation energy -14.60 eV per formula unit